Lowest-energy products of mixtures of solids, 0 K (calculated, from a machine-learned potential)

SnTe + TiTe2: no products of lower energy found
GdN + Ce: no products of lower energy found
EuCl2 + Tb: no products of lower energy found
AuBr3 + LiBr: no products of lower energy found
2 ReCl4 + Pd → PdCl2 + 2 ReCl3   -0.85 ± 0.2 eV
RhBr3 + BiBr3: no products of lower energy found
3 SnCl4 + 4 La → 3 Sn + 4 LaCl3   -27.57 ± 0.4 eV
OsO2 + Pt: no products of lower energy found

* * *

NdN + Sr: no products of lower energy found

EuO + Nd2O3: no products of lower energy found

* * *

Gd2S3 + PdS: no products of lower energy found

CuTe + 2 Cs -> Cu + Cs2Te
Formation energies (eV): CuTe -0.26; Cs 0.00; Cu 0.00; Cs2Te -3.67.
ΔE = 1×(0.00) + 1×(-3.67) − 1×(-0.26) − 2×(0.00) = -3.41 ± 0.15 eV

CoI2 + 2 Hg -> Co + Hg2I2
Formation energies (eV): CoI2 -0.90; Hg 0.00; Co 0.00; Hg2I2 -1.19.
ΔE = 1×(0.00) + 1×(-1.19) − 1×(-0.90) − 2×(0.00) = -0.29 ± 0.1 eV